## Crystal structures of DyWO4 (computed, machine-learned potential, ±4 kJ/mol)

A) P2/c, 72.5 Å³ per formula unit, energy above the lowest 0.0 kJ/mol; a = 5.102 Å, b = 5.450 Å, c = 5.258 Å, β = 97.3 °
   Dy (0.000, 0.263, 0.750): 8 O at 2.29–2.49 Å
   W (0.500, 0.808, 0.750): 6 O at 1.85–2.20 Å
   O (0.732, 0.065, 0.010): 2 W at 1.96–2.20 Å, 2 Dy at 2.32–2.49 Å
   O (0.756, 0.588, 0.888): 1 W at 1.85 Å, 2 Dy at 2.29–2.34 Å

B) I4_1/a, 74.6 Å³ per formula unit, energy above the lowest 25.5 kJ/mol; a = 5.215 Å, c = 10.970 Å; origin choice 2
   Dy (0.500, 0.750, 0.625): 8 O at 2.30–2.41 Å
   W (0.500, 0.250, 0.875): 4 O at 1.86 Å
   O (0.173, 0.509, 0.707): 1 W at 1.86 Å, 2 Dy at 2.30–2.41 Å

## Crystal structures of Dy2WO6 (±6 kJ/mol)

a) Pbca, 115.0 Å³ per formula unit, relative energy 8.2 kJ/mol; a = 5.530 Å, b = 15.753 Å, c = 10.558 Å
   Dy: 7 to 8 O at 2.21–3.21 Å
   W: 6 O at 1.79–2.17 Å
   O: 0 to 2 W at 1.79–2.17 Å, 2 to 4 Dy at 2.21–3.21 Å
b) C2/c, 113.3 Å³ per formula unit, relative energy 10.8 kJ/mol; a = 16.193 Å, b = 10.996 Å, c = 5.341 Å, β = 107.6 °
   Dy: 8 O at 2.17–2.75 Å
   W: 6 O at 1.80–2.81 Å
   O: 2 to 4 Dy at 2.17–2.75 Å, 0 to 2 W at 1.80–2.81 Å
c) P2/c, 111.2 Å³ per formula unit, relative energy 0.0 kJ/mol; a = 7.594 Å, b = 5.331 Å, c = 11.348 Å, β = 104.5 °
   Dy: 8 O at 2.23–3.12 Å
   W: 6 O at 1.83–2.08 Å
   O: 1 W at 1.83–2.08 Å, 2 to 3 Dy at 2.23–3.12 Å
d) P2_12_12_1, 116.3 Å³ per formula unit, relative energy 15.1 kJ/mol; a = 5.209 Å, b = 9.029 Å, c = 9.892 Å
   Dy: 7 to 9 O at 2.23–3.22 Å
   W: 6 O at 1.84–2.01 Å
   O: 1 W at 1.84–2.01 Å, 2 to 3 Dy at 2.23–3.22 Å

## Crystal structures of MgCuDyW2O8 (±7 meV/atom)

A) P1, 161.3 Å³ per formula unit, relative energy 29 meV/atom
   Dy: 6 O at 2.22–2.34 Å
   Mg: 6 O at 1.97–2.37 Å
   Cu: 3 O at 1.93–2.03 Å
   W: 6 O at 1.79–2.17 Å
   O: 1 to 2 W at 1.79–2.17 Å, 0 to 1 Dy at 2.22–2.34 Å, 0 to 1 Mg at 1.97–2.37 Å, 0 to 1 Cu at 1.93–2.03 Å
B) P1, 154.5 Å³ per formula unit, relative energy 0 meV/atom
   Dy: 6 O at 2.21–2.37 Å
   Mg: 6 O at 2.06–2.24 Å
   Cu: 3 O at 1.89–2.13 Å
   W: 6 O at 1.81–2.17 Å
   O: 0 to 1 Cu at 1.89–2.13 Å, 1 to 2 W at 1.81–2.17 Å, 0 to 1 Mg at 2.06–2.24 Å, 0 to 1 Dy at 2.21–2.37 Å